## Relaxed crystal structures (computed, ±5 kJ/mol per atom)

BaMg6Ga
Space group Pm (No. 6), 8 atoms in the conventional cell
Cell: a = 5.808 Å, b = 4.802 Å, c = 7.600 Å, β = 93.48 °
Ba ×1 at 0.8213 0.5000 0.0251; neighbours 2 Ga at 3.47 Å, 14 Mg at 3.52–4.27 Å, 2 Ba at 4.80 Å
Mg ×1 at 0.3519 0.5000 0.2978; neighbours 2 Ga at 2.90 Å, 6 Mg at 3.00–3.27 Å, 2 Ba at 3.52–3.61 Å
Mg ×1 at 0.8185 0.5000 0.5066; neighbours 2 Ga at 2.98 Å, 6 Mg at 3.00–3.15 Å, 2 Ba at 3.66–3.94 Å
Mg ×1 at 0.2984 0.5000 0.7239; neighbours 8 Mg at 3.09–3.33 Å, 2 Ba at 3.69 Å
Mg ×1 at 0.1202 0.0000 0.4434; neighbours 2 Ga at 2.95–3.19 Å, 8 Mg at 3.00–3.49 Å, 2 Ba at 4.27 Å
Mg ×1 at 0.6259 0.0000 0.6825; neighbours 1 Ga at 2.81 Å, 7 Mg at 3.00–3.49 Å, 2 Ba at 3.67 Å
Mg ×1 at 0.3316 0.0000 0.0078; neighbours 1 Ga at 2.82 Å, 5 Mg at 3.09–3.26 Å, 4 Ba at 3.72–3.82 Å
Ga ×1 at 0.6322 0.0000 0.3128; neighbours 8 Mg at 2.81–3.19 Å, 2 Ba at 3.47 Å
Volume 211.6 Å³ per formula unit, formation energy -51 kJ/mol

---

Fe2Te3O12
Space group P-1 (No. 2), 34 atoms in the conventional cell
Cell: a = 6.726 Å, b = 8.587 Å, c = 10.003 Å, α = 109.50 °, β = 97.56 °, γ = 109.94 °
Fe ×2 at 0.2419 0.6436 0.6112; neighbours 6 O at 1.91–2.14 Å
Fe ×2 at 0.9665 0.8079 0.0128; neighbours 6 O at 1.88–2.11 Å
Te ×2 at 0.8090 0.7875 0.6535; neighbours 4 O at 1.77–1.87 Å
Te ×2 at 0.1089 0.6219 0.2617; neighbours 5 O at 1.81–2.10 Å
Te ×2 at 0.5220 0.8821 0.1302; neighbours 4 O at 1.80–1.82 Å
O ×2 at 0.0568 0.0841 0.1440; neighbours 1 Te at 1.87 Å, 2 Fe at 2.09–2.11 Å
O ×2 at 0.7101 0.1046 0.2655; neighbours 1 Te at 1.81 Å, 1 Fe at 1.98 Å
O ×2 at 0.0188 0.7542 0.1792; neighbours 1 Te at 1.82 Å, 1 Fe at 1.89 Å
O ×2 at 0.8601 0.5751 0.8612; neighbours 1 Te at 1.83 Å, 1 Fe at 1.88 Å
O ×2 at 0.7047 0.1075 0.9822; neighbours 1 Te at 1.82 Å, 1 Fe at 2.07 Å
O ×2 at 0.4668 0.3479 0.3480; neighbours 1 Te at 1.82 Å, 1 Fe at 1.92 Å
O ×2 at 0.1685 0.5081 0.7283; neighbours 1 Te at 1.85 Å, 1 Fe at 1.91 Å
O ×2 at 0.6550 0.7659 0.0152; neighbours 1 Te at 1.80 Å, 1 Fe at 2.01 Å
O ×2 at 0.0914 0.3901 0.4214; neighbours 1 Te at 1.84 Å, 2 Fe at 2.13–2.14 Å
O ×2 at 0.2638 0.7352 0.4548; neighbours 1 Te at 1.81 Å, 1 Fe at 1.97 Å
O ×2 at 0.4199 0.7551 0.2386; neighbours 2 Te at 1.82–2.10 Å
O ×2 at 0.1736 0.0729 0.4442; neighbours 1 Te at 1.77 Å
Volume 245.9 Å³ per formula unit, formation energy -1676 kJ/mol

---

Li4Co2MnO7
Space group P1 (No. 1), 28 atoms in the conventional cell
Cell: a = 4.866 Å, b = 6.342 Å, c = 7.498 Å, α = 86.33 °, β = 77.37 °, γ = 82.84 °
Li ×1 at 0.7988 0.4355 0.9167; neighbours 6 O at 1.97–2.18 Å
Li ×1 at 0.9299 0.1485 0.6361; neighbours 6 O at 1.96–2.15 Å
Li ×1 at 0.6434 0.7074 0.2242; neighbours 6 O at 1.93–2.17 Å
Li ×1 at 0.4892 0.9900 0.5012; neighbours 6 O at 1.99–2.17 Å
Li ×1 at 0.3462 0.3026 0.7746; neighbours 6 O at 1.98–2.24 Å
Li ×1 at 0.2169 0.5665 0.0704; neighbours 6 O at 2.05–2.13 Å
Li ×1 at 0.0803 0.8479 0.3739; neighbours 6 O at 1.97–2.23 Å
Li ×1 at 0.1467 0.7071 0.7063; neighbours 6 O at 1.96–2.10 Å
Mn ×1 at 0.0004 0.9989 0.9994; neighbours 6 O at 1.87–1.93 Å
Mn ×1 at 0.5743 0.8516 0.8506; neighbours 6 O at 1.83–1.98 Å
Co ×1 at 0.2848 0.4299 0.4304; neighbours 6 O at 1.90–1.94 Å
Co ×1 at 0.4283 0.1433 0.1438; neighbours 6 O at 1.89–1.95 Å
Co ×1 at 0.7136 0.5726 0.5721; neighbours 6 O at 1.91–1.93 Å
Co ×1 at 0.8560 0.2866 0.2873; neighbours 6 O at 1.90–1.93 Å
O ×1 at 0.6835 0.1257 0.9057; neighbours 2 Mn at 1.90–1.97 Å, 1 Co at 1.94 Å, 3 Li at 2.12–2.24 Å
O ×1 at 0.7974 0.8512 0.6200; neighbours 1 Mn at 1.83 Å, 1 Co at 1.93 Å, 4 Li at 1.99–2.09 Å
O ×1 at 0.5357 0.4064 0.1913; neighbours 3 Co at 1.89–1.94 Å, 3 Li at 2.08–2.18 Å
O ×1 at 0.4029 0.6953 0.4657; neighbours 2 Co at 1.90–1.92 Å, 4 Li at 1.93–2.01 Å
O ×1 at 0.2534 0.9975 0.7719; neighbours 2 Mn at 1.87–1.90 Å, 4 Li at 2.04–2.15 Å
O ×1 at 0.1063 0.2690 0.0494; neighbours 2 Co at 1.92 Å, 1 Mn at 1.93 Å, 3 Li at 2.05–2.15 Å
O ×1 at 0.9631 0.5521 0.3358; neighbours 3 Co at 1.90–1.92 Å, 3 Li at 2.04–2.10 Å
O ×1 at 0.8790 0.7388 0.9660; neighbours 2 Mn at 1.87–1.92 Å, 4 Li at 2.03–2.13 Å
O ×1 at 0.0313 0.4331 0.6620; neighbours 2 Co at 1.90–1.92 Å, 4 Li at 1.96–2.00 Å
O ×1 at 0.7507 0.0187 0.2364; neighbours 2 Co at 1.91 Å, 1 Mn at 1.92 Å, 3 Li at 2.12–2.23 Å
O ×1 at 0.6084 0.3056 0.5209; neighbours 3 Co at 1.90–1.91 Å, 3 Li at 2.05–2.17 Å
O ×1 at 0.4831 0.5870 0.8172; neighbours 1 Mn at 1.83 Å, 1 Co at 1.93 Å, 4 Li at 1.97–2.07 Å
O ×1 at 0.3161 0.8725 0.0942; neighbours 2 Mn at 1.90–1.98 Å, 1 Co at 1.95 Å, 3 Li at 2.08–2.17 Å
O ×1 at 0.1804 0.1584 0.3764; neighbours 3 Co at 1.89–1.94 Å, 3 Li at 2.06–2.09 Å
Volume 111.9 Å³ per formula unit, formation energy -2612 kJ/mol